Crystal structures (computed, machine-learned potential, ±1.2 kcal/mol per atom)

### AgTa3O8
Space group Pmn2_1 (No. 31), 96 atoms in the conventional cell
Cell: a = 16.894 Å, b = 9.003 Å, c = 7.856 Å
Ta ×4; neighbours 6 O at 1.87–2.10 Å
Ta ×4; neighbours 6 O at 1.88–2.10 Å
Ta ×4; neighbours 6 O at 1.88–2.05 Å
Ta ×4; neighbours 6 O at 1.86–2.08 Å
Ta ×2; neighbours 7 O at 1.82–2.11 Å
Ta ×2; neighbours 6 O at 1.84–2.07 Å
Ta ×2; neighbours 7 O at 1.82–2.11 Å
Ta ×2; neighbours 6 O at 1.81–2.14 Å
Ag ×4; neighbours 6 O at 2.36–2.58 Å
Ag ×4; neighbours 7 O at 2.41–2.74 Å
O ×4; neighbours 2 Ta at 1.98 Å, 2 Ag at 2.59–2.70 Å
O ×4; neighbours 2 Ta at 1.94–1.97 Å, 2 Ag at 2.49–2.52 Å
O ×4; neighbours 2 Ta at 1.94–1.97 Å, 2 Ag at 2.44–2.58 Å
O ×4; neighbours 2 Ta at 1.88–2.06 Å, 1 Ag at 2.60 Å
O ×4; neighbours 2 Ta at 1.87–2.05 Å, 1 Ag at 2.50 Å
O ×4; neighbours 2 Ta at 1.88–2.08 Å, 1 Ag at 2.36 Å
O ×4; neighbours 3 Ta at 2.03–2.11 Å
O ×4; neighbours 3 Ta at 2.03–2.11 Å
O ×4; neighbours 2 Ta at 1.86–2.05 Å, 1 Ag at 2.42 Å
O ×4; neighbours 2 Ta at 1.91 Å, 1 Ag at 2.47 Å
O ×4; neighbours 2 Ta at 1.91 Å, 1 Ag at 2.41 Å
O ×4; neighbours 3 Ta at 2.01–2.11 Å
O ×4; neighbours 3 Ta at 2.01–2.11 Å
O ×2; neighbours 2 Ta at 1.82–2.11 Å
O ×2; neighbours 3 Ta at 2.02–2.08 Å
O ×2; neighbours 2 Ta at 1.84–2.14 Å, 2 Ag at 2.74 Å
O ×2; neighbours 2 Ta at 1.82–2.11 Å
O ×2; neighbours 2 Ta at 1.81–2.07 Å
O ×2; neighbours 3 Ta at 2.02–2.08 Å
Volume 149.4 Å³ per formula unit, formation energy -752 kcal/mol

### Ca5P3ClO12
Space group P6_3 (No. 173), 42 atoms in the conventional cell
Cell: a = 9.659 Å, c = 6.680 Å
Ca ×6; neighbours 6 O at 2.29–3.10 Å, 2 Cl at 2.83–3.16 Å
Ca ×2; neighbours 9 O at 2.37–2.84 Å
Ca ×2; neighbours 9 O at 2.40–2.75 Å
P ×6; neighbours 4 O at 1.53–1.55 Å
Cl ×2; neighbours 6 Ca at 2.83–3.16 Å
O ×6; neighbours 1 P at 1.54 Å, 3 Ca at 2.34–2.84 Å
O ×6; neighbours 1 P at 1.54 Å, 3 Ca at 2.32–2.75 Å
O ×6; neighbours 1 P at 1.55 Å, 3 Ca at 2.29–2.44 Å
O ×6; neighbours 1 P at 1.53 Å, 3 Ca at 2.37–3.10 Å
Volume 269.9 Å³ per formula unit, formation energy -1581 kcal/mol

### CeTiNbO6
Space group Pna2_1 (No. 33), 36 atoms in the conventional cell
Cell: a = 10.931 Å, b = 5.374 Å, c = 7.505 Å
Ce ×4; neighbours 9 O at 2.43–3.34 Å
Ti ×4; neighbours 6 O at 1.86–2.13 Å
Nb ×4; neighbours 6 O at 1.86–2.20 Å
O ×4; neighbours 1 Ti at 1.86 Å, 1 Nb at 2.00 Å, 1 Ce at 2.53 Å
O ×4; neighbours 1 Nb at 1.86 Å, 1 Ti at 2.03 Å, 1 Ce at 2.50 Å
O ×4; neighbours 1 Nb at 1.92 Å, 1 Ti at 2.04 Å, 2 Ce at 2.49–3.34 Å
O ×4; neighbours 1 Ti at 1.87 Å, 1 Nb at 2.02 Å, 1 Ce at 2.43 Å
O ×4; neighbours 1 Ti at 1.90 Å, 1 Nb at 2.20 Å, 2 Ce at 2.44–2.47 Å
O ×4; neighbours 1 Nb at 1.96 Å, 1 Ti at 2.13 Å, 2 Ce at 2.43–2.49 Å
Volume 110.2 Å³ per formula unit, formation energy -702 kcal/mol

### Li3FeB5O10
Space group P-1 (No. 2), 38 atoms in the conventional cell
Cell: a = 6.703 Å, b = 7.015 Å, c = 9.045 Å, α = 82.81 °, β = 68.91 °, γ = 64.05 °
Li ×2; neighbours 5 O at 1.92–2.35 Å
Li ×2; neighbours 5 O at 1.99–2.20 Å
Li ×2; neighbours 5 O at 1.86–2.30 Å
Fe ×2; neighbours 5 O at 1.99–2.12 Å
B ×2; neighbours 3 O at 1.32–1.41 Å
B ×2; neighbours 4 O at 1.45–1.50 Å
B ×2; neighbours 3 O at 1.33–1.39 Å
B ×2; neighbours 3 O at 1.34–1.40 Å
B ×2; neighbours 3 O at 1.31–1.42 Å
O ×2; neighbours 1 B at 1.32 Å, 1 Fe at 1.99 Å, 2 Li at 2.03–2.35 Å
O ×2; neighbours 2 B at 1.39–1.45 Å, 2 Li at 1.95–2.30 Å
O ×2; neighbours 2 B at 1.38–1.50 Å, 1 Fe at 2.10 Å
O ×2; neighbours 1 B at 1.33 Å, 2 Li at 2.08–2.27 Å, 1 Fe at 2.12 Å
O ×2; neighbours 1 B at 1.34 Å, 2 Fe at 2.04–2.09 Å, 1 Li at 2.33 Å
O ×2; neighbours 2 B at 1.40–1.45 Å, 1 Li at 1.99 Å
O ×2; neighbours 1 B at 1.31 Å, 2 Li at 1.86–1.92 Å
O ×2; neighbours 2 B at 1.37–1.47 Å, 2 Li at 2.14 Å
O ×2; neighbours 2 B at 1.39–1.42 Å, 1 Li at 2.17 Å
O ×2; neighbours 2 B at 1.40 Å, 2 Li at 2.16–2.20 Å
Volume 178.3 Å³ per formula unit, formation energy -1105 kcal/mol

### La2InGa
Space group Amm2 (No. 38), 8 atoms in the conventional cell
Cell: a = 4.359 Å, b = 4.649 Å, c = 11.800 Å
La ×2; neighbours 4 In at 3.30 Å, 3 Ga at 3.31–3.48 Å, 10 La at 3.99–4.65 Å
La ×2; neighbours 4 Ga at 3.28 Å, 3 In at 3.40–3.43 Å, 10 La at 3.99–4.65 Å
In ×2; neighbours 2 Ga at 2.78 Å, 7 La at 3.30–3.43 Å
Ga ×2; neighbours 2 In at 2.78 Å, 7 La at 3.28–3.48 Å
Volume 119.6 Å³ per formula unit, formation energy -56 kcal/mol

### Li3Sn2P3O12
Space group Cc (No. 9), 160 atoms in the conventional cell
Cell: a = 15.420 Å, b = 8.946 Å, c = 16.561 Å, β = 111.39 °
Li ×4; neighbours 3 O at 1.84–1.96 Å
Li ×4; neighbours 4 O at 1.87–2.22 Å
Li ×4; neighbours 3 O at 2.00–2.34 Å
Li ×4; neighbours 4 O at 1.87–2.25 Å
Li ×4; neighbours 3 O at 1.84–1.91 Å
Li ×4; neighbours 4 O at 2.06–2.10 Å
Sn ×4; neighbours 6 O at 1.96–2.12 Å
Sn ×4; neighbours 5 O at 2.07–2.93 Å
Sn ×4; neighbours 4 O at 2.07–2.78 Å
Sn ×4; neighbours 6 O at 1.96–2.13 Å
P ×4; neighbours 4 O at 1.50–1.54 Å
P ×4; neighbours 4 O at 1.49–1.59 Å
P ×4; neighbours 4 O at 1.51–1.58 Å
P ×4; neighbours 4 O at 1.50–1.58 Å
P ×4; neighbours 4 O at 1.49–1.59 Å
P ×4; neighbours 4 O at 1.50–1.54 Å
O ×4; neighbours 1 P at 1.49 Å, 1 Li at 1.84 Å, 1 Sn at 2.80 Å
O ×4; neighbours 1 P at 1.57 Å, 1 Li at 2.08 Å, 1 Sn at 2.10 Å
O ×4; neighbours 1 P at 1.53 Å, 1 Li at 2.00 Å, 1 Sn at 2.13 Å
O ×4; neighbours 1 P at 1.54 Å, 1 Sn at 2.03 Å, 1 Li at 2.22 Å
O ×4; neighbours 1 P at 1.55 Å, 1 Sn at 1.96 Å
O ×4; neighbours 1 P at 1.50 Å, 1 Sn at 2.07 Å
O ×4; neighbours 1 P at 1.54 Å, 1 Sn at 2.00 Å
O ×4; neighbours 1 P at 1.59 Å, 1 Li at 1.91 Å, 1 Sn at 2.12 Å
O ×4; neighbours 1 P at 1.51 Å, 2 Li at 1.87–2.00 Å
O ×4; neighbours 1 P at 1.54 Å, 1 Sn at 2.22 Å, 1 Li at 2.34 Å
O ×4; neighbours 1 P at 1.52 Å, 2 Li at 1.87–2.00 Å
O ×4; neighbours 1 P at 1.58 Å, 1 Sn at 2.06 Å, 1 Li at 2.10 Å
O ×4; neighbours 1 P at 1.58 Å, 1 Sn at 2.05 Å, 1 Li at 2.10 Å
O ×4; neighbours 1 P at 1.52 Å, 2 Li at 1.89–2.00 Å
O ×4; neighbours 1 P at 1.54 Å, 1 Sn at 2.20 Å
O ×4; neighbours 1 P at 1.50 Å, 2 Li at 1.87–2.02 Å
O ×4; neighbours 1 P at 1.54 Å, 1 Sn at 2.00 Å
O ×4; neighbours 1 P at 1.59 Å, 1 Li at 1.96 Å, 2 Sn at 2.13–2.93 Å
O ×4; neighbours 1 P at 1.50 Å, 1 Sn at 2.07 Å
O ×4; neighbours 1 P at 1.55 Å, 1 Sn at 1.96 Å
O ×4; neighbours 1 P at 1.54 Å, 1 Sn at 2.02 Å, 1 Li at 2.25 Å
O ×4; neighbours 1 P at 1.53 Å, 1 Li at 2.01 Å, 1 Sn at 2.14 Å
O ×4; neighbours 1 P at 1.57 Å, 1 Li at 2.06 Å, 1 Sn at 2.10 Å
O ×4; neighbours 1 P at 1.49 Å, 1 Li at 1.84 Å, 1 Sn at 2.78 Å
Volume 265.9 Å³ per formula unit, formation energy -1087 kcal/mol

### Na2Y2B2TeO10
Space group P2_1/c (No. 14), 34 atoms in the conventional cell
Cell: a = 6.272 Å, b = 9.917 Å, c = 6.713 Å, β = 104.22 °
Na ×4; neighbours 8 O at 2.30–2.94 Å
Y ×4; neighbours 7 O at 2.19–2.44 Å
B ×4; neighbours 3 O at 1.34–1.42 Å
Te ×2; neighbours 6 O at 1.89–1.97 Å
O ×4; neighbours 1 B at 1.34 Å, 1 Y at 2.19 Å, 2 Na at 2.30–2.94 Å
O ×4; neighbours 1 Te at 1.90 Å, 2 Y at 2.28–2.35 Å, 1 Na at 2.56 Å
O ×4; neighbours 1 B at 1.42 Å, 1 Te at 1.97 Å, 2 Na at 2.50–2.56 Å
O ×4; neighbours 1 B at 1.37 Å, 2 Y at 2.28–2.33 Å, 1 Na at 2.40 Å
O ×4; neighbours 1 Te at 1.89 Å, 2 Y at 2.30–2.44 Å, 2 Na at 2.78–2.94 Å
Volume 202.4 Å³ per formula unit, formation energy -1079 kcal/mol

### Sm3Pd20Ge6
Space group Fm-3m (No. 225), 116 atoms in the conventional cell
Cell: a = 12.331 Å
Sm ×8; neighbours 16 Pd at 2.82–3.36 Å
Sm ×4; neighbours 12 Pd at 3.03 Å, 6 Ge at 3.31 Å
Ge ×24; neighbours 8 Pd at 2.44–2.49 Å, 1 Sm at 3.31 Å
Pd ×32; neighbours 3 Ge at 2.49 Å, 1 Sm at 2.82 Å, 9 Pd at 2.90–3.03 Å
Pd ×48; neighbours 2 Ge at 2.44 Å, 9 Pd at 2.65–3.03 Å, 3 Sm at 3.03–3.36 Å
Volume 468.7 Å³ per formula unit, formation energy -492 kcal/mol